Relaxed crystal structure (calculated, ±0.03 eV/atom)

### Nd10S14O
Space group I4_1/acd (No. 142), 200 atoms in the conventional cell, origin choice 2
Cell: a = 14.904 Å, c = 19.756 Å
Nd ×16 at 0.3651 0.3849 0.3750; neighbours 8 S at 2.82–3.01 Å
Nd ×32 at 0.7225 0.6215 0.2031; neighbours 8 S at 2.78–3.40 Å
Nd ×32 at 0.4937 0.6175 0.3081; neighbours 1 O at 2.38 Å, 7 S at 2.76–3.34 Å
S ×32 at 0.6789 0.2115 0.9217; neighbours 5 Nd at 2.82–2.92 Å
S ×32 at 0.8677 0.2259 0.7470; neighbours 5 Nd at 2.76–3.34 Å
S ×32 at 0.3222 0.0932 0.1567; neighbours 6 Nd at 2.85–3.40 Å
S ×16 at 0.8528 0.5000 0.2500; neighbours 6 Nd at 2.81–3.01 Å
O ×8 at 0.5000 0.2500 0.1250; neighbours 4 Nd at 2.38 Å
Volume 548.6 Å³ per formula unit, formation energy −2.531 eV/atom
Same arrangement of atoms: Pr10S14O, Sm10S14O, Gd10S14O, La10S14O